Reaction energies between solids at 0 K (computed, machine-learned potential)

ZrS2 + Y2S3 = Y2ZrS5
Formation energies (kJ/mol): ZrS2 −504.4; Y2S3 −1175.5; Y2ZrS5 −1703.8.
ΔE = 1×(−1703.8) − 1×(−504.4) − 1×(−1175.5) ≈ −24 ± 18 kJ/mol

3 V2O5 + Rb2O = 2 RbV3O8
Formation energies (kJ/mol): V2O5 −1569.9; Rb2O −324.0; RbV3O8 −2791.2.
ΔE = 2×(−2791.2) − 3×(−1569.9) − 1×(−324.0) ≈ −549 ± 40 kJ/mol

* * *

Coordination of Zr by S alone, 251 crystal sites

neighbours,share
6,81%
7,7%
3,4%
4,3%
8,2%
other,2%

* * *

Reaction energies between solids at 0 K

ZrS2 + HfCl4 = ZrCl4 + HfS2
Formation energies (kJ/mol): ZrS2 -504; HfCl4 -1003; ZrCl4 -988; HfS2 -515.
ΔE = 1×(-988) + 1×(-515) − 1×(-504) − 1×(-1003) = 4 ± 18 kJ/mol

4 AgF + HfBr4 = 4 AgBr + HfF4
Formation energies (kJ/mol): AgF -204; HfBr4 -709; AgBr -94; HfF4 -1941.
ΔE = 4×(-94) + 1×(-1941) − 4×(-204) − 1×(-709) = -792 ± 9 kJ/mol

* * *

Crystal structures (±0.7 kcal/mol per atom)

Zr3S4
Space group Amm2 (No. 38), 14 atoms in the conventional cell
Cell: a = 3.628 Å, b = 7.283 Å, c = 10.261 Å
Zr ×4; neighbours 6 S at 2.50–2.67 Å
Zr ×2; neighbours 6 S at 2.60–2.73 Å
S ×4; neighbours 4 Zr at 2.51–2.62 Å
S ×2; neighbours 5 Zr at 2.50–2.60 Å
S ×2; neighbours 5 Zr at 2.67–2.73 Å
Volume 135.6 Å³ per formula unit, formation energy −294 kcal/mol

Sb
Space group P6/mmm (No. 191), 1 atoms in the conventional cell
Cell: a = 3.227 Å, c = 3.064 Å
Sb ×1; neighbours 8 Sb at 3.06–3.23 Å
Volume 27.6 Å³ per formula unit, formation energy 4 kcal/mol

Sb
Space group Imma (No. 74), 8 atoms in the conventional cell
Cell: a = 4.287 Å, b = 12.300 Å, c = 4.395 Å
Sb ×8; neighbours 6 Sb at 2.94–3.21 Å
Volume 29.0 Å³ per formula unit, formation energy 1 kcal/mol

Sb
Space group P1 (No. 1), 14 atoms in the conventional cell
Cell: a = 6.226 Å, b = 7.696 Å, c = 9.548 Å, α = 95.21 °, β = 99.41 °, γ = 91.76 °
Sb ×1; neighbours 3 Sb at 2.88–2.92 Å
Sb ×1; neighbours 3 Sb at 2.85–2.92 Å
Sb ×1; neighbours 4 Sb at 2.90–3.33 Å
Sb ×1; neighbours 3 Sb at 2.85–2.88 Å
Sb ×1; neighbours 3 Sb at 2.92 Å
Sb ×1; neighbours 3 Sb at 2.87–2.93 Å
Sb ×1; neighbours 3 Sb at 2.85–2.90 Å
Sb ×1; neighbours 3 Sb at 2.87–2.94 Å
Sb ×1; neighbours 4 Sb at 2.88–3.33 Å
Sb ×1; neighbours 3 Sb at 2.88–2.94 Å
Sb ×1; neighbours 3 Sb at 2.88–2.92 Å
Sb ×1; neighbours 4 Sb at 2.88–3.27 Å
Sb ×1; neighbours 4 Sb at 2.85–3.27 Å
Sb ×1; neighbours 3 Sb at 2.87 Å
Volume 32.1 Å³ per formula unit, formation energy 4 kcal/mol

Sb
Space group P2/m (No. 10), 4 atoms in the conventional cell
Cell: a = 4.728 Å, b = 4.245 Å, c = 6.446 Å, β = 111.05 °
Sb ×2; neighbours 3 Sb at 2.86–2.90 Å
Sb ×2; neighbours 3 Sb at 2.87–2.90 Å
Volume 30.2 Å³ per formula unit, formation energy 1 kcal/mol

Sb
Space group P1 (No. 1), 14 atoms in the conventional cell
Cell: a = 6.031 Å, b = 9.285 Å, c = 9.528 Å, α = 71.13 °, β = 77.25 °, γ = 74.16 °
Sb ×1; neighbours 3 Sb at 2.86–2.92 Å
Sb ×1; neighbours 3 Sb at 2.86–2.91 Å
Sb ×1; neighbours 3 Sb at 2.85–2.92 Å
Sb ×1; neighbours 3 Sb at 2.85–2.88 Å
Sb ×1; neighbours 4 Sb at 2.82–3.33 Å
Sb ×1; neighbours 3 Sb at 2.86 Å
Sb ×1; neighbours 4 Sb at 2.87–3.33 Å
Sb ×1; neighbours 4 Sb at 2.85–3.31 Å
Sb ×1; neighbours 3 Sb at 2.85–2.91 Å
Sb ×1; neighbours 3 Sb at 2.89–2.92 Å
Sb ×1; neighbours 3 Sb at 2.86–2.92 Å
Sb ×1; neighbours 3 Sb at 2.82–2.87 Å
Sb ×1; neighbours 3 Sb at 2.85–2.89 Å
Sb ×1; neighbours 4 Sb at 2.85–3.31 Å
Volume 34.3 Å³ per formula unit, formation energy 5 kcal/mol

* * *

Polymorphs of ZrNi2Sb (±7 meV/atom)

A) P6_3/mmc, 62.7 Å³ per formula unit, relative energy 0 meV/atom; a = 4.192 Å, c = 8.237 Å
   Zr (0.667, 0.333, 0.750): 8 Ni at 2.74–2.84 Å, 6 Sb at 3.18 Å, 6 Zr at 4.19 Å
   Ni (0.667, 0.333, 0.405): 3 Sb at 2.54 Å, 4 Ni at 2.56–2.88 Å, 4 Zr at 2.74–2.84 Å
   Sb (0.000, 0.000, 0.000): 6 Ni at 2.54 Å, 6 Zr at 3.18 Å

B) Fm-3m, 61.0 Å³ per formula unit, relative energy 152 meV/atom; a = 6.247 Å
   Zr (0.000, 0.000, 0.500): 8 Ni at 2.71 Å, 6 Sb at 3.12 Å
   Ni (0.250, 0.250, 0.250): 4 Sb at 2.71 Å, 4 Zr at 2.71 Å
   Sb (0.500, 0.500, 0.000): 8 Ni at 2.71 Å, 6 Zr at 3.12 Å

* * *

Polymorphs of Zr5Sb3 (±5 kJ/mol)

1) Pnma, 177.5 Å³ per formula unit, energy above the lowest 0.0 kJ/mol
   Zr: 5 Sb at 2.90–2.97 Å, 8 Zr at 3.06–3.53 Å
   Zr: 6 Sb at 2.86–3.11 Å, 10 Zr at 3.13–4.10 Å
   Zr: 5 Sb at 2.81–3.11 Å, 10 Zr at 3.20–4.20 Å
   Zr: 5 Sb at 2.82–3.11 Å, 10 Zr at 3.06–4.20 Å
   Sb: 8 Zr at 2.81–3.11 Å
   Sb: 9 Zr at 2.94–3.11 Å

2) P6_3/mcm, 175.3 Å³ per formula unit, energy above the lowest 7.1 kJ/mol
   Zr: 5 Sb at 2.87–3.09 Å, 10 Zr at 3.51–3.67 Å
   Zr: 8 Zr at 2.87–3.51 Å, 6 Sb at 2.97 Å
   Sb: 9 Zr at 2.87–3.09 Å